# Crystal structures (computed, ±5 kJ/mol per atom)

YbMn2BiSb
Space group P3m1 (No. 156), 5 atoms in the conventional cell
Cell: a = 4.563 Å, c = 7.485 Å
Yb ×1 at 0.6667 0.3333 0.0062; neighbours 3 Sb at 3.20 Å, 3 Bi at 3.24 Å, 6 Mn at 3.81–3.93 Å, 6 Yb at 4.56 Å
Mn ×1 at 0.0000 0.0000 0.6173; neighbours 1 Sb at 2.76 Å, 3 Bi at 2.83 Å, 3 Mn at 3.21 Å, 3 Yb at 3.93 Å
Mn ×1 at 0.3333 0.6667 0.3734; neighbours 3 Sb at 2.79 Å, 1 Bi at 2.85 Å, 3 Mn at 3.21 Å, 3 Yb at 3.81 Å
Bi ×1 at 0.3333 0.6667 0.7542; neighbours 4 Mn at 2.83–2.85 Å, 3 Yb at 3.24 Å
Sb ×1 at 0.0000 0.0000 0.2489; neighbours 4 Mn at 2.76–2.79 Å, 3 Yb at 3.20 Å
Volume 135.0 Å³ per formula unit, formation energy -226 kJ/mol

---

Co3As2O8
Space group P1 (No. 1), 39 atoms in the conventional cell
Cell: a = 7.308 Å, b = 7.586 Å, c = 9.463 Å, α = 109.69 °, β = 108.38 °, γ = 92.75 °
Co ×1 at 0.1677 0.6075 0.7551; neighbours 5 O at 1.90–2.10 Å
Co ×1 at 0.1852 0.2141 0.4118; neighbours 6 O at 1.81–1.98 Å
Co ×1 at 0.8501 0.8951 0.2445; neighbours 5 O at 1.92–2.11 Å
Co ×1 at 0.5951 0.1673 0.7388; neighbours 5 O at 1.98–2.14 Å
Co ×1 at 0.4179 0.4032 0.9938; neighbours 5 O at 1.79–2.13 Å
Co ×1 at 0.1214 0.5628 0.0795; neighbours 4 O at 1.78–1.93 Å
Co ×1 at 0.7832 0.7579 0.5959; neighbours 5 O at 1.75–2.14 Å
Co ×1 at 0.4749 0.9838 0.9393; neighbours 6 O at 1.92–2.33 Å
Co ×1 at 0.4555 0.3897 0.3049; neighbours 5 O at 1.73–2.12 Å
As ×1 at 0.6382 0.6504 0.8539; neighbours 4 O at 1.67–1.71 Å
As ×1 at 0.0957 0.9714 0.0466; neighbours 3 O at 1.73–1.86 Å
As ×1 at 0.1070 0.1260 0.6442; neighbours 4 O at 1.66–1.74 Å
As ×1 at 0.4820 0.9695 0.4078; neighbours 3 O at 1.67–1.79 Å
As ×1 at 0.1269 0.6401 0.4159; neighbours 3 O at 1.76–1.88 Å
As ×1 at 0.8247 0.2883 0.1299; neighbours 5 O at 1.72–1.86 Å
O ×1 at 0.2449 0.8585 0.9468; neighbours 1 As at 1.73 Å, 2 Co at 1.92–2.04 Å
O ×1 at 0.8247 0.6845 0.7914; neighbours 1 As at 1.69 Å, 1 Co at 2.04 Å
O ×1 at 0.4292 0.6868 0.7389; neighbours 1 As at 1.67 Å, 2 Co at 2.04–2.33 Å
O ×1 at 0.9228 0.1736 0.2580; neighbours 1 As at 1.72 Å, 2 Co at 1.94–2.10 Å
O ×1 at 0.2896 0.1202 0.2401; neighbours 1 As at 1.86 Å, 2 Co at 1.95–2.12 Å
O ×1 at 0.1097 0.3242 0.5954; neighbours 1 As at 1.72 Å, 2 Co at 1.92–2.10 Å
O ×1 at 0.4531 0.1981 0.5282; neighbours 1 As at 1.79 Å, 2 Co at 1.95–2.03 Å
O ×1 at 0.1991 0.4765 0.8984; neighbours 3 Co at 1.79–1.90 Å
O ×1 at 0.6219 0.4434 0.8867; neighbours 1 As at 1.71 Å, 2 Co at 2.05–2.11 Å
O ×1 at 0.0506 0.7968 0.1321; neighbours 2 Co at 1.82–2.09 Å, 1 As at 1.83 Å
O ×1 at 0.6545 0.8169 0.0321; neighbours 1 As at 1.70 Å, 2 Co at 1.93–2.07 Å
O ×1 at 0.6828 0.9919 0.3629; neighbours 1 As at 1.67 Å, 1 Co at 1.92 Å
O ×1 at 0.1019 0.9899 0.4534; neighbours 1 As at 1.74 Å, 2 Co at 1.98–2.11 Å
O ×1 at 0.9269 0.0474 0.6903; neighbours 1 As at 1.66 Å, 1 Co at 2.14 Å
O ×1 at 0.3307 0.1451 0.7888; neighbours 1 As at 1.73 Å, 3 Co at 2.13–2.23 Å
O ×1 at 0.3923 0.5519 0.1814; neighbours 3 Co at 1.83–1.94 Å
O ×1 at 0.5588 0.8987 0.5743; neighbours 1 As at 1.77 Å, 2 Co at 1.99–2.05 Å
O ×1 at 0.8751 0.5336 0.2632; neighbours 2 As at 1.80–1.88 Å
O ×1 at 0.7149 0.1109 0.9348; neighbours 1 As at 1.78 Å, 2 Co at 1.98 Å
O ×1 at 0.0452 0.6898 0.5792; neighbours 1 As at 1.76 Å, 2 Co at 1.94–2.05 Å
O ×1 at 0.6598 0.5288 0.4649; neighbours 2 Co at 1.73–1.75 Å
O ×1 at 0.2507 0.4441 0.4052; neighbours 1 As at 1.77 Å, 2 Co at 1.81–2.00 Å
O ×1 at 0.0176 0.3387 0.0674; neighbours 1 As at 1.76 Å, 1 Co at 1.78 Å
O ×1 at 0.5677 0.2727 0.1242; neighbours 1 As at 1.86 Å, 3 Co at 1.94–2.20 Å
Volume 153.9 Å³ per formula unit, formation energy -1476 kJ/mol

---

PdIn3
Space group P2_1/m (No. 11), 8 atoms in the conventional cell
Cell: a = 5.502 Å, b = 4.443 Å, c = 7.347 Å, β = 111.57 °
In ×2 at 0.4525 0.2500 0.7326; neighbours 3 Pd at 2.77–3.16 Å, 7 In at 2.85–3.22 Å
In ×2 at 0.8632 0.2500 0.5836; neighbours 3 Pd at 2.80–3.01 Å, 7 In at 2.85–3.29 Å
In ×2 at 0.2039 0.2500 0.0566; neighbours 4 Pd at 2.77–3.01 Å, 6 In at 2.96–3.29 Å
Pd ×2 at 0.2101 0.7500 0.8143; neighbours 10 In at 2.77–3.16 Å
Volume 83.5 Å³ per formula unit, formation energy -119 kJ/mol

---

LuOs2Si2
Space group I4/mmm (No. 139), 10 atoms in the conventional cell
Cell: a = 4.123 Å, c = 9.492 Å
Lu ×2 at 0.5000 0.5000 0.5000; neighbours 8 Os at 3.14 Å, 10 Si at 3.15–3.55 Å, 4 Lu at 4.12 Å
Si ×4 at 0.5000 0.5000 0.1261; neighbours 4 Os at 2.37 Å, 1 Si at 2.39 Å, 5 Lu at 3.15–3.55 Å
Os ×4 at 0.0000 0.5000 0.2500; neighbours 4 Si at 2.37 Å, 4 Os at 2.92 Å, 4 Lu at 3.14 Å
Volume 80.7 Å³ per formula unit, formation energy -316 kJ/mol

---

ZnTe
Space group Fm-3m (No. 225), 8 atoms in the conventional cell
Cell: a = 5.701 Å
Zn ×4 at 0.0000 0.0000 0.0000; neighbours 6 Te at 2.85 Å
Te ×4 at 0.5000 0.0000 0.0000; neighbours 6 Zn at 2.85 Å
Volume 46.3 Å³ per formula unit, formation energy -63 kJ/mol

---

Mg6HfTi
Space group Amm2 (No. 38), 16 atoms in the conventional cell
Cell: a = 4.962 Å, b = 6.214 Å, c = 11.152 Å
Hf ×2 at 0.0000 0.5000 0.1850; neighbours 2 Ti at 2.87 Å, 10 Mg at 3.05–3.34 Å
Mg ×4 at 0.5000 0.7425 0.0784; neighbours 8 Mg at 3.01–3.21 Å, 2 Ti at 3.03–3.35 Å, 2 Hf at 3.14 Å
Mg ×2 at 0.5000 0.0000 0.3284; neighbours 10 Mg at 3.05–3.21 Å, 2 Ti at 3.11 Å
Mg ×4 at 0.0000 0.2585 0.4228; neighbours 8 Mg at 3.00–3.25 Å, 2 Hf at 3.05–3.34 Å, 2 Ti at 3.14 Å
Mg ×2 at 0.0000 0.0000 0.1697; neighbours 10 Mg at 3.05–3.25 Å, 2 Hf at 3.11 Å
Ti ×2 at 0.5000 0.5000 0.3146; neighbours 2 Hf at 2.87 Å, 10 Mg at 3.03–3.35 Å
Volume 171.9 Å³ per formula unit, formation energy 111 kJ/mol

---

Li9Cr4C4P4O28
Space group P1 (No. 1), 49 atoms in the conventional cell
Cell: a = 7.941 Å, b = 8.071 Å, c = 9.190 Å, α = 106.80 °, β = 105.00 °, γ = 103.83 °
Li ×1 at 0.4312 0.6660 0.8951; neighbours 4 O at 1.95–2.10 Å
Li ×1 at 0.9410 0.1660 0.8970; neighbours 4 O at 1.94–2.27 Å
Li ×1 at 0.4898 0.9639 0.7290; neighbours 5 O at 2.02–2.25 Å
Li ×1 at 0.9974 0.4621 0.7239; neighbours 5 O at 2.02–2.17 Å
Li ×1 at 0.7947 0.7394 0.2836; neighbours 5 O at 1.95–2.45 Å
Li ×1 at 0.2839 0.2588 0.2714; neighbours 5 O at 2.02–2.21 Å
Li ×1 at 0.5119 0.0324 0.2699; neighbours 5 O at 2.00–2.26 Å
Li ×1 at 0.5761 0.3185 0.0959; neighbours 4 O at 1.91–2.18 Å
Li ×1 at 0.0625 0.8202 0.1046; neighbours 4 O at 1.81–2.12 Å
Cr ×1 at 0.0632 0.8114 0.6758; neighbours 6 O at 2.00–2.31 Å
Cr ×1 at 0.5614 0.3129 0.6730; neighbours 6 O at 1.93–2.05 Å
Cr ×1 at 0.9357 0.1906 0.3229; neighbours 6 O at 1.95–2.06 Å
Cr ×1 at 0.4296 0.6847 0.3256; neighbours 6 O at 1.96–2.06 Å
P ×1 at 0.7988 0.0513 0.5806; neighbours 4 O at 1.51–1.55 Å
P ×1 at 0.3027 0.5530 0.5831; neighbours 4 O at 1.52–1.55 Å
P ×1 at 0.6963 0.4417 0.4165; neighbours 4 O at 1.49–1.56 Å
P ×1 at 0.1970 0.9549 0.4132; neighbours 4 O at 1.51–1.56 Å
C ×1 at 0.7576 0.5134 0.9480; neighbours 3 O at 1.25–1.31 Å
C ×1 at 0.2758 0.0132 0.9693; neighbours 3 O at 1.27–1.29 Å
C ×1 at 0.7307 0.9906 0.0470; neighbours 3 O at 1.24–1.31 Å
C ×1 at 0.2355 0.4874 0.0477; neighbours 3 O at 1.25–1.31 Å
O ×1 at 0.1293 0.8903 0.9516; neighbours 1 C at 1.27 Å, 1 Li at 1.81 Å, 1 Cr at 2.31 Å
O ×1 at 0.6090 0.3766 0.9155; neighbours 1 C at 1.31 Å, 1 Li at 1.91 Å, 1 Cr at 2.05 Å
O ×1 at 0.6143 0.8914 0.9100; neighbours 1 C at 1.24 Å, 2 Li at 1.98–2.02 Å
O ×1 at 0.8005 0.5138 0.8220; neighbours 1 C at 1.29 Å, 1 Cr at 2.00 Å, 1 Li at 2.06 Å
O ×1 at 0.1203 0.3929 0.9086; neighbours 1 C at 1.25 Å, 2 Li at 1.99–2.02 Å
O ×1 at 0.3083 0.0217 0.8416; neighbours 1 C at 1.28 Å, 1 Li at 2.04 Å, 1 Cr at 2.09 Å
O ×1 at 0.9202 0.9857 0.6908; neighbours 1 P at 1.51 Å, 1 Li at 1.97 Å, 1 Cr at 2.00 Å
O ×1 at 0.4367 0.4923 0.6911; neighbours 1 P at 1.53 Å, 1 Cr at 1.93 Å, 1 Li at 2.01 Å
O ×1 at 0.6971 0.1391 0.6872; neighbours 1 P at 1.55 Å, 1 Cr at 1.98 Å, 2 Li at 2.09–2.27 Å
O ×1 at 0.2069 0.6358 0.6961; neighbours 1 P at 1.54 Å, 2 Li at 2.03–2.10 Å, 1 Cr at 2.04 Å
O ×1 at 0.8434 0.5767 0.5722; neighbours 1 P at 1.49 Å, 1 Cr at 2.01 Å, 1 Li at 2.17 Å
O ×1 at 0.9121 0.1999 0.5352; neighbours 1 P at 1.55 Å, 1 Cr at 1.99 Å, 1 Li at 2.13 Å
O ×1 at 0.4109 0.7057 0.5386; neighbours 1 P at 1.55 Å, 1 Cr at 1.96 Å, 1 Li at 2.12 Å
O ×1 at 0.3393 0.0925 0.5753; neighbours 1 P at 1.52 Å, 1 Cr at 1.96 Å, 1 Li at 2.25 Å
O ×1 at 0.6609 0.8985 0.4207; neighbours 1 P at 1.53 Å, 1 Cr at 1.97 Å, 2 Li at 2.19–2.26 Å
O ×1 at 0.5535 0.3013 0.4499; neighbours 1 P at 1.56 Å, 1 Cr at 2.01 Å, 2 Li at 2.20 Å
O ×1 at 0.0470 0.8203 0.4355; neighbours 1 P at 1.51 Å, 1 Li at 1.95 Å, 1 Cr at 2.20 Å
O ×1 at 0.1709 0.3958 0.4272; neighbours 1 P at 1.52 Å, 1 Cr at 1.96 Å, 1 Li at 2.07 Å
O ×1 at 0.5924 0.5322 0.3131; neighbours 1 P at 1.55 Å, 1 Cr at 1.99 Å, 2 Li at 2.16–2.18 Å
O ×1 at 0.7711 0.3326 0.2971; neighbours 1 P at 1.54 Å, 1 Cr at 1.95 Å, 1 Li at 2.04 Å
O ×1 at 0.2921 0.8557 0.3037; neighbours 1 P at 1.56 Å, 1 Cr at 1.98 Å, 2 Li at 2.12 Å
O ×1 at 0.1049 0.0468 0.3031; neighbours 1 P at 1.56 Å, 1 Cr at 1.98 Å, 2 Li at 2.06–2.09 Å
O ×1 at 0.7148 0.9686 0.1794; neighbours 1 C at 1.31 Å, 1 Cr at 1.99 Å, 2 Li at 2.10–2.45 Å
O ×1 at 0.8455 0.6354 0.0866; neighbours 1 C at 1.25 Å, 2 Li at 1.92–1.95 Å
O ×1 at 0.2212 0.4560 0.1758; neighbours 1 C at 1.30 Å, 1 Cr at 1.98 Å, 1 Li at 2.12 Å
O ×1 at 0.3875 0.1292 0.1114; neighbours 1 C at 1.29 Å, 3 Li at 1.93–2.02 Å
O ×1 at 0.3807 0.6293 0.0819; neighbours 1 C at 1.31 Å, 1 Li at 1.95 Å, 1 Cr at 2.06 Å
O ×1 at 0.8772 0.1269 0.0769; neighbours 1 C at 1.30 Å, 1 Li at 1.94 Å, 1 Cr at 2.06 Å
Volume 512.3 Å³ per formula unit, formation energy -10806 kJ/mol

---

LiCo2P2O8
Space group Pc (No. 7), 26 atoms in the conventional cell
Cell: a = 7.782 Å, b = 5.142 Å, c = 8.088 Å, β = 104.38 °
Li ×2 at 0.4920 0.8309 0.7089; neighbours 4 O at 1.95–2.05 Å
Co ×2 at 0.1094 0.8076 0.8034; neighbours 4 O at 1.78–1.95 Å
Co ×2 at 0.6498 0.3303 0.6045; neighbours 4 O at 1.91–1.97 Å
P ×2 at 0.7558 0.1698 0.9755; neighbours 4 O at 1.51–1.55 Å
P ×2 at 0.2610 0.3088 0.6824; neighbours 4 O at 1.52–1.55 Å
O ×2 at 0.1099 0.6961 0.0164; neighbours 1 P at 1.55 Å, 1 Co at 1.81 Å
O ×2 at 0.6907 0.8926 0.9242; neighbours 1 P at 1.53 Å, 1 Co at 1.94 Å, 1 Li at 2.05 Å
O ×2 at 0.2044 0.1488 0.8189; neighbours 1 P at 1.53 Å, 1 Co at 1.90 Å
O ×2 at 0.8024 0.3124 0.8294; neighbours 1 P at 1.51 Å, 1 Co at 1.91 Å
O ×2 at 0.2910 0.5965 0.7409; neighbours 1 P at 1.55 Å, 1 Co at 1.95 Å, 1 Li at 2.04 Å
O ×2 at 0.4281 0.1935 0.6468; neighbours 1 P at 1.52 Å, 1 Li at 1.96 Å, 1 Co at 1.97 Å
O ×2 at 0.6111 0.6919 0.5427; neighbours 1 P at 1.54 Å, 1 Co at 1.93 Å, 1 Li at 1.95 Å
O ×2 at 0.9245 0.8391 0.6244; neighbours 1 P at 1.55 Å, 1 Co at 1.78 Å
Volume 156.8 Å³ per formula unit, formation energy -2622 kJ/mol

---

### TiNiGa
Space group P-62m (No. 189), 9 atoms in the conventional cell
Cell: a = 6.783 Å, c = 3.117 Å
Ti ×3 at 0.0000 0.6077 0.5000
Ga ×3 at 0.0000 0.2731 0.0000
Ni ×1 at 0.0000 0.0000 0.5000
Ni ×2 at 0.3333 0.6667 0.0000
Volume 41.4 Å³ per formula unit, formation energy -169 kJ/mol

### Mg4CuO5
Space group C2/m (No. 12), 20 atoms in the conventional cell
Cell: a = 15.065 Å, b = 4.141 Å, c = 2.993 Å, β = 98.19 °
Mg ×4 at 0.6005 0.0000 0.6167
Mg ×4 at 0.7006 0.5000 0.2158
Cu ×2 at 0.0000 0.0000 0.0000
O ×4 at 0.8969 0.0000 0.3402
O ×4 at 0.7001 0.0000 0.2128
O ×2 at 0.0000 0.5000 0.0000
Volume 92.4 Å³ per formula unit, formation energy -2544 kJ/mol

### CsZnHoSe3
Space group Cmcm (No. 63), 24 atoms in the conventional cell
Cell: a = 4.130 Å, b = 15.689 Å, c = 10.842 Å
Cs ×4 at 0.5000 0.2418 0.7500
Ho ×4 at 0.5000 0.5000 0.0000
Zn ×4 at 0.0000 0.4601 0.7500
Se ×8 at 0.0000 0.3814 0.9432
Se ×4 at 0.0000 0.0550 0.7500
Volume 175.6 Å³ per formula unit, formation energy -976 kJ/mol

### Mg6CdCO8
Space group C2 (No. 5), 32 atoms in the conventional cell
Cell: a = 5.926 Å, b = 5.790 Å, c = 9.509 Å, β = 92.48 °
Mg ×2 at 0.0000 0.0041 0.5000
Mg ×2 at 0.0000 0.5026 0.5000
Mg ×4 at 0.7673 0.7510 0.7299
Mg ×4 at 0.2364 0.2549 0.2841
Cd ×2 at 0.0000 0.0450 0.0000
C ×2 at 0.0000 0.5485 0.0000
O ×4 at 0.5133 0.5046 0.7346
O ×4 at 0.0177 0.5018 0.7155
O ×4 at 0.8280 0.6838 0.9654
O ×4 at 0.2510 0.2533 0.5010
Volume 163.0 Å³ per formula unit, formation energy -3750 kJ/mol

### MgLa2WO6
Space group P-1 (No. 2), 10 atoms in the conventional cell
Cell: a = 5.496 Å, b = 5.579 Å, c = 5.602 Å, α = 90.01 °, β = 118.60 °, γ = 119.49 °
La ×2 at 0.4905 0.2391 0.7390
Mg ×1 at 0.0000 0.5000 0.5000
W ×1 at 0.0000 0.0000 0.0000
O ×2 at 0.9105 0.6614 0.1533
O ×2 at 0.0166 0.2022 0.3108
O ×2 at 0.4987 0.8031 0.6957
Volume 124.9 Å³ per formula unit, formation energy -2980 kJ/mol

### BaY3F11
Space group P-1 (No. 2), 30 atoms in the conventional cell
Cell: a = 7.642 Å, b = 8.027 Å, c = 8.090 Å, α = 80.87 °, β = 64.34 °, γ = 63.49 °
Ba ×2 at 0.6880 0.7531 0.3407
Y ×2 at 0.7284 0.7458 0.7971
Y ×2 at 0.2299 0.7324 0.2922
Y ×2 at 0.1888 0.7558 0.8484
F ×2 at 0.0122 0.9347 0.1555
F ×2 at 0.6303 0.0555 0.7909
F ×2 at 0.8977 0.8116 0.5033
F ×2 at 0.4297 0.7083 0.9798
F ×2 at 0.5514 0.1220 0.3029
F ×2 at 0.2739 0.7847 0.5345
F ×2 at 0.0744 0.6039 0.7346
F ×2 at 0.8242 0.8141 0.9949
F ×2 at 0.8505 0.4166 0.8891
F ×2 at 0.5645 0.5364 0.2420
F ×2 at 0.2320 0.4583 0.3868
Volume 200.0 Å³ per formula unit, formation energy -6374 kJ/mol

### Ca2AsI
Space group R-3m (No. 166), 12 atoms in the conventional cell
Cell: a = 4.365 Å, c = 22.124 Å
Ca ×6 at 0.0000 0.0000 0.2313
As ×3 at 0.3333 0.6667 0.1667
I ×3 at 0.6667 0.3333 0.3333
Volume 121.7 Å³ per formula unit, formation energy -614 kJ/mol
Same arrangement of atoms: PrUN2, KSmSe2, KLaO2, SrHfN2

### SrEuYFeO6
Space group F-43m (No. 216), 40 atoms in the conventional cell
Cell: a = 7.974 Å
Sr ×4 at 0.7500 0.2500 0.7500
Eu ×4 at 0.2500 0.7500 0.2500
Y ×4 at 0.0000 0.0000 0.5000
Fe ×4 at 0.0000 0.5000 0.5000
O ×24 at 0.7311 0.0000 0.5000
Volume 126.7 Å³ per formula unit, formation energy -2640 kJ/mol
Same arrangement of atoms: NaLaEuWO6, SrCaDyBiO6, SrEuCrHfO6, KNdZrNbO6